Reaction energies between solids at 0 K (computed, from a machine-learned potential)

2 AlI3 + Nd2S3 ⟶ Al2S3 + 2 NdI3
Formation energies (kJ/mol): AlI3 -303; Nd2S3 -1168; Al2S3 -638; NdI3 -594.
ΔE = 1×(-638) + 2×(-594) − 2×(-303) − 1×(-1168) = -52 ± 30 kJ/mol

3 AgF + YN ⟶ Ag3N + YF3
Formation energies (kJ/mol): AgF -204; YN -372; Ag3N 319; YF3 -1734.
ΔE = 1×(319) + 1×(-1734) − 3×(-204) − 1×(-372) = -431 ± 30 kJ/mol

3 Cs2Te + 2 YF3 ⟶ 6 CsF + Y2Te3
Formation energies (kJ/mol): Cs2Te -354.6; YF3 -1734.3; CsF -555.3; Y2Te3 -811.8.
ΔE = 6×(-555.3) + 1×(-811.8) − 3×(-354.6) − 2×(-1734.3) ≈ 389 ± 50 kJ/mol

2 Cs2O + HfCl4 ⟶ 4 CsCl + HfO2
Formation energies (kJ/mol): Cs2O -339.2; HfCl4 -1003.1; CsCl -443.9; HfO2 -1122.2.
ΔE = 4×(-443.9) + 1×(-1122.2) − 2×(-339.2) − 1×(-1003.1) ≈ -1216 ± 18 kJ/mol

3 BeS + 2 GaF3 ⟶ 3 BeF2 + Ga2S3
Formation energies (kJ/mol): BeS -257.7; GaF3 -1135.1; BeF2 -1035.1; Ga2S3 -418.4.
ΔE = 3×(-1035.1) + 1×(-418.4) − 3×(-257.7) − 2×(-1135.1) ≈ -480 ± 30 kJ/mol

4 Li3N + 3 ZrSe2 ⟶ 6 Li2Se + Zr3N4
Formation energies (kJ/mol): Li3N -167.8; ZrSe2 -440.3; Li2Se -420.7; Zr3N4 -1137.0.
ΔE = 6×(-420.7) + 1×(-1137.0) − 4×(-167.8) − 3×(-440.3) ≈ -1669 ± 80 kJ/mol

3 Li2Se + 2 LaBr3 ⟶ 6 LiBr + La2Se3
Formation energies (kJ/mol): Li2Se -420.7; LaBr3 -885.0; LiBr -344.7; La2Se3 -1111.0.
ΔE = 6×(-344.7) + 1×(-1111.0) − 3×(-420.7) − 2×(-885.0) ≈ -147 ± 50 kJ/mol

K2S + MgI2 ⟶ 2 KI + MgS
Formation energies (kJ/mol): K2S -362.9; MgI2 -367.5; KI -328.7; MgS -336.8.
ΔE = 2×(-328.7) + 1×(-336.8) − 1×(-362.9) − 1×(-367.5) ≈ -264 ± 13 kJ/mol

3 CaO + Al2Te3 ⟶ 3 CaTe + Al2O3
Formation energies (kJ/mol): CaO -635.3; Al2Te3 -272.8; CaTe -365.5; Al2O3 -1684.9.
ΔE = 3×(-365.5) + 1×(-1684.9) − 3×(-635.3) − 1×(-272.8) ≈ -603 ± 30 kJ/mol

Li2S + 2 KF ⟶ 2 LiF + K2S
Formation energies (kJ/mol): Li2S -447.1; KF -568.1; LiF -619.8; K2S -362.9.
ΔE = 2×(-619.8) + 1×(-362.9) − 1×(-447.1) − 2×(-568.1) ≈ -19 ± 15 kJ/mol